Crystal structures (calculated, ±0.03 eV/atom)

K2VO6
Space group P2_1/c (No. 14), 72 atoms in the conventional cell
Cell: a = 6.112 Å, b = 9.852 Å, c = 18.507 Å, β = 90.74 °
K ×4 at 0.7354 0.3984 0.9961; neighbours 12 O at 2.64–3.49 Å
K ×4 at 0.6024 0.1233 0.1103; neighbours 8 O at 2.68–3.11 Å
K ×4 at 0.7744 0.8802 0.3057; neighbours 10 O at 2.56–3.39 Å
K ×4 at 0.2745 0.8270 0.1737; neighbours 11 O at 2.60–3.50 Å
V ×4 at 0.7176 0.7865 0.0697; neighbours 7 O at 1.62–2.48 Å
V ×4 at 0.7362 0.5684 0.1823; neighbours 6 O at 1.63–1.95 Å
O ×4 at 0.8118 0.6640 0.9871; neighbours 2 O at 1.42–1.47 Å, 1 V at 2.04 Å, 4 K at 2.66–3.42 Å
O ×4 at 0.9220 0.7958 0.9919; neighbours 1 O at 1.47 Å, 1 V at 1.92 Å, 1 K at 2.84 Å
O ×4 at 0.7319 0.8516 0.1654; neighbours 1 O at 1.46 Å, 1 V at 1.89 Å, 4 K at 2.62–3.33 Å
O ×4 at 0.8888 0.9181 0.1179; neighbours 1 O at 1.46 Å, 1 V at 1.88 Å, 2 K at 2.68–2.71 Å
O ×4 at 0.4968 0.6128 0.2423; neighbours 1 O at 1.47 Å, 1 V at 1.90 Å, 5 K at 2.80–3.50 Å
O ×4 at 0.7036 0.5983 0.2831; neighbours 1 O at 1.47 Å, 1 V at 1.90 Å, 3 K at 2.75–2.84 Å
O ×4 at 0.9791 0.6189 0.1207; neighbours 1 O at 1.46 Å, 2 V at 1.95–2.48 Å, 4 K at 2.80–3.49 Å
O ×4 at 0.0270 0.6173 0.1983; neighbours 1 O at 1.46 Å, 1 V at 1.86 Å, 2 K at 2.60–2.63 Å
O ×4 at 0.5094 0.8701 0.0381; neighbours 1 V at 1.62 Å, 4 K at 2.82–3.10 Å
O ×4 at 0.5673 0.6362 0.1052; neighbours 2 V at 1.87 Å, 3 K at 2.64–3.27 Å
O ×4 at 0.7327 0.4033 0.1751; neighbours 1 V at 1.63 Å, 5 K at 2.90–3.31 Å
O ×4 at 0.6412 0.6581 0.9347; neighbours 1 O at 1.42 Å, 4 K at 2.56–2.86 Å
Volume 139.3 Å³ per formula unit, formation energy -1.584 eV/atom

K4V2O7
Space group C2/m (No. 12), 26 atoms in the conventional cell
Cell: a = 10.306 Å, b = 6.163 Å, c = 7.171 Å, β = 102.14 °
K ×4 at 0.1754 0.5000 0.7015; neighbours 10 O at 2.75–3.31 Å
K ×2 at 0.0000 0.0000 0.5000; neighbours 6 O at 2.56–3.01 Å
K ×2 at 0.5000 0.5000 0.0000; neighbours 8 O at 2.60–3.08 Å
V ×4 at 0.1386 0.5000 0.2038; neighbours 4 O at 1.68–1.82 Å
O ×4 at 0.2875 0.5000 0.1417; neighbours 1 V at 1.69 Å, 5 K at 2.60–3.28 Å
O ×8 at 0.1209 0.7234 0.3310; neighbours 1 V at 1.68 Å, 5 K at 2.56–3.31 Å
O ×2 at 0.0000 0.5000 0.0000; neighbours 2 V at 1.82 Å, 4 K at 3.08 Å
Volume 222.7 Å³ per formula unit, formation energy -2.398 eV/atom

KZnV5O22
Space group P-1 (No. 2), 58 atoms in the conventional cell
Cell: a = 8.021 Å, b = 10.443 Å, c = 10.839 Å, α = 65.72 °, β = 84.22 °, γ = 71.81 °
K ×2 at 0.7831 0.0474 0.2408; neighbours 10 O at 2.76–3.38 Å
V ×2 at 0.5870 0.1991 0.5517; neighbours 6 O at 1.59–2.32 Å
V ×2 at 0.5653 0.4625 0.2564; neighbours 6 O at 1.59–2.33 Å
V ×2 at 0.6966 0.2245 0.8056; neighbours 6 O at 1.58–2.41 Å
V ×2 at 0.7070 0.4676 0.5106; neighbours 6 O at 1.71–2.10 Å
V ×2 at 0.6855 0.7395 0.2471; neighbours 6 O at 1.59–2.33 Å
Zn ×2 at 0.9329 0.4943 0.7042; neighbours 4 O at 1.89–2.20 Å
O ×2 at 0.5947 0.6209 0.5945; neighbours 1 O at 1.45 Å, 3 V at 2.04–2.12 Å
O ×2 at 0.6097 0.3977 0.8424; neighbours 2 V at 1.73–1.92 Å
O ×2 at 0.5031 0.6047 0.3833; neighbours 6 V at 2.00–2.41 Å
O ×2 at 0.4975 0.8278 0.1315; neighbours 2 V at 1.79–1.80 Å
O ×2 at 0.6027 0.8420 0.3492; neighbours 2 V at 1.79–1.83 Å, 1 K at 2.76 Å
O ×2 at 0.6420 0.0911 0.4753; neighbours 1 V at 1.59 Å, 1 K at 2.83 Å
O ×2 at 0.6258 0.3399 0.1962; neighbours 1 V at 1.59 Å, 1 K at 2.77 Å
O ×2 at 0.7378 0.1272 0.6881; neighbours 2 V at 1.76–1.88 Å
O ×2 at 0.7134 0.3441 0.4358; neighbours 3 V at 1.77–2.07 Å
O ×2 at 0.7316 0.5692 0.1931; neighbours 1 O at 1.43 Å, 2 V at 1.90–2.01 Å
O ×2 at 0.8382 0.1201 0.9246; neighbours 1 V at 1.58 Å, 1 K at 3.21 Å
O ×2 at 0.8286 0.3590 0.6614; neighbours 2 V at 1.74–2.08 Å, 1 Zn at 2.07 Å
O ×2 at 0.8358 0.5699 0.4092; neighbours 2 V at 1.71–2.05 Å, 1 Zn at 2.20 Å
O ×2 at 0.8390 0.8045 0.1679; neighbours 1 V at 1.59 Å, 1 K at 2.85 Å
O ×2 at 0.6731 0.7053 0.9029; neighbours 1 O at 1.21 Å
O ×2 at 0.7267 0.6596 0.6416; neighbours 1 O at 1.45 Å, 1 Zn at 1.91 Å
O ×2 at 0.5990 0.8333 0.8373; neighbours 1 O at 1.21 Å, 1 K at 2.99 Å
O ×2 at 0.0896 0.5147 0.8091; neighbours 1 O at 1.43 Å, 1 Zn at 1.89 Å
O ×2 at 0.0828 0.6689 0.9851; neighbours 1 O at 1.21 Å, 1 K at 3.38 Å
O ×2 at 0.9533 0.8550 0.6206; neighbours 1 O at 1.20 Å, 1 K at 3.32 Å
O ×2 at 0.9476 0.8507 0.5118; neighbours 1 O at 1.20 Å, 1 K at 2.95 Å
O ×2 at 0.9880 0.7836 0.9073; neighbours 1 O at 1.21 Å, 1 K at 2.86 Å
Volume 392.9 Å³ per formula unit, formation energy -1.552 eV/atom

K2Zn5V4O20
Space group P2_1/c (No. 14), 62 atoms in the conventional cell
Cell: a = 6.537 Å, b = 14.254 Å, c = 11.663 Å, β = 121.71 °
K ×4 at 0.6786 0.7478 0.6296; neighbours 10 O at 2.60–3.37 Å
V ×4 at 0.1056 0.6289 0.9917; neighbours 4 O at 1.68–1.81 Å
V ×4 at 0.0662 0.6344 0.4871; neighbours 4 O at 1.62–1.79 Å
Zn ×4 at 0.9528 0.4534 0.7733; neighbours 4 O at 1.91–1.98 Å
Zn ×4 at 0.5679 0.5441 0.2818; neighbours 4 O at 1.91–2.04 Å
Zn ×2 at 0.5000 0.5000 0.5000; neighbours 4 O at 1.84–2.23 Å
O ×4 at 0.9580 0.5821 0.8349; neighbours 1 V at 1.69 Å, 1 Zn at 1.96 Å, 1 K at 3.17 Å
O ×4 at 0.9382 0.6227 0.0630; neighbours 1 V at 1.69 Å, 1 Zn at 1.97 Å, 1 K at 2.88 Å
O ×4 at 0.6265 0.4235 0.9101; neighbours 1 V at 1.68 Å, 1 Zn at 1.96 Å, 1 K at 3.08 Å
O ×4 at 0.4232 0.6576 0.8472; neighbours 1 O at 1.21 Å, 1 K at 3.11 Å
O ×4 at 0.1673 0.7511 0.9788; neighbours 2 V at 1.78–1.81 Å, 1 K at 2.84 Å
O ×4 at 0.6254 0.4214 0.6463; neighbours 3 Zn at 1.84–1.91 Å
O ×4 at 0.8960 0.6377 0.5495; neighbours 1 V at 1.62 Å, 1 K at 2.60 Å
O ×4 at 0.6879 0.4316 0.4085; neighbours 1 V at 1.70 Å, 2 Zn at 2.04–2.23 Å, 1 K at 3.37 Å
O ×4 at 0.8823 0.5896 0.3194; neighbours 1 V at 1.79 Å, 2 Zn at 1.97 Å, 1 K at 2.99 Å
O ×4 at 0.4977 0.7213 0.8110; neighbours 1 O at 1.21 Å, 2 K at 2.94–3.28 Å
Volume 462.3 Å³ per formula unit, formation energy -1.847 eV/atom

KWO3
Space group Pm-3m (No. 221), 5 atoms in the conventional cell
Cell: a = 3.911 Å
K ×1 at 0.0000 0.0000 0.0000; neighbours 12 O at 2.77 Å
W ×1 at 0.5000 0.5000 0.5000; neighbours 6 O at 1.96 Å
O ×3 at 0.0000 0.5000 0.5000; neighbours 2 W at 1.96 Å, 4 K at 2.77 Å
Volume 59.8 Å³ per formula unit, formation energy -2.288 eV/atom
Same arrangement of atoms: CsSrF3, RbPdF3, RbPdBr3, RbSnO3

K2W3O10
Space group P-1 (No. 2), 90 atoms in the conventional cell
Cell: a = 3.892 Å, b = 10.979 Å, c = 30.218 Å, α = 90.98 °, β = 90.04 °, γ = 90.03 °
K ×2 at 0.5184 0.6214 0.9536; neighbours 8 O at 2.70–3.52 Å
K ×2 at 0.5077 0.6465 0.3478; neighbours 12 O at 2.80–3.39 Å
K ×2 at 0.5568 0.7309 0.8462; neighbours 11 O at 2.68–3.39 Å
K ×2 at 0.5540 0.7689 0.6546; neighbours 11 O at 2.66–3.39 Å
K ×2 at 0.5131 0.8571 0.1519; neighbours 13 O at 2.77–3.54 Å
K ×2 at 0.5190 0.8774 0.5469; neighbours 8 O at 2.70–3.54 Å
W ×2 at 0.9357 0.5470 0.1503; neighbours 6 O at 1.76–2.13 Å
W ×2 at 0.0631 0.5549 0.5520; neighbours 6 O at 1.75–2.21 Å
W ×2 at 0.0677 0.5782 0.7336; neighbours 6 O at 1.75–2.14 Å
W ×2 at 0.0575 0.7402 0.4462; neighbours 6 O at 1.75–2.16 Å
W ×2 at 0.0633 0.7551 0.2493; neighbours 6 O at 1.76–2.14 Å
W ×2 at 0.0574 0.7600 0.0542; neighbours 6 O at 1.75–2.16 Å
W ×2 at 0.9365 0.9519 0.3495; neighbours 6 O at 1.76–2.12 Å
W ×2 at 0.0678 0.9121 0.7660; neighbours 6 O at 1.75–2.13 Å
W ×2 at 0.0621 0.9448 0.9481; neighbours 6 O at 1.75–2.21 Å
O ×2 at 0.9988 0.5713 0.4092; neighbours 2 W at 1.85–2.16 Å, 2 K at 2.80–2.85 Å
O ×2 at 0.4799 0.5626 0.1504; neighbours 2 W at 1.78–2.13 Å, 2 K at 3.23 Å
O ×2 at 0.0096 0.5590 0.8936; neighbours 1 W at 1.76 Å, 4 K at 2.72–3.20 Å
O ×2 at 0.9971 0.5888 0.2716; neighbours 2 W at 1.85–1.97 Å, 2 K at 3.05–3.10 Å
O ×2 at 0.0174 0.5565 0.8034; neighbours 2 W at 1.83–2.14 Å, 2 K at 2.91–3.11 Å
O ×2 at 0.9972 0.6093 0.4908; neighbours 3 W at 1.97–2.21 Å
O ×2 at 0.5173 0.5505 0.5478; neighbours 2 W at 1.77–2.13 Å
O ×2 at 0.5234 0.5814 0.7396; neighbours 2 W at 1.78–2.13 Å, 1 K at 3.32 Å
O ×2 at 0.0319 0.6079 0.6772; neighbours 1 W at 1.75 Å, 3 K at 2.66–3.39 Å
O ×2 at 0.0127 0.6388 0.0163; neighbours 1 W at 1.75 Å, 3 K at 2.70–3.52 Å
O ×2 at 0.9991 0.6921 0.1926; neighbours 2 W at 1.85–2.04 Å, 2 K at 2.91–2.98 Å
O ×2 at 0.9965 0.6884 0.1077; neighbours 2 W at 1.83–2.05 Å, 2 K at 2.95–3.03 Å
O ×2 at 0.5130 0.7259 0.4446; neighbours 2 W at 1.78–2.13 Å, 2 K at 3.04–3.48 Å
O ×2 at 0.0111 0.6910 0.5821; neighbours 1 W at 1.75 Å, 4 K at 2.94–3.15 Å
O ×2 at 0.5143 0.7513 0.2498; neighbours 2 W at 1.76–2.14 Å, 2 K at 3.20 Å
O ×2 at 0.0056 0.7490 0.7502; neighbours 2 W at 1.86–1.95 Å, 2 K at 3.39 Å
O ×2 at 0.5130 0.7744 0.0557; neighbours 2 W at 1.78–2.13 Å, 2 K at 3.03–3.49 Å
O ×2 at 0.9968 0.8125 0.3928; neighbours 2 W at 1.83–2.04 Å, 2 K at 2.95–3.01 Å
O ×2 at 0.9986 0.8053 0.3077; neighbours 2 W at 1.86–2.04 Å, 2 K at 2.87–2.92 Å
O ×2 at 0.0096 0.8087 0.9180; neighbours 1 W at 1.75 Å, 4 K at 2.91–3.15 Å
O ×2 at 0.0135 0.8610 0.4842; neighbours 1 W at 1.75 Å, 3 K at 2.70–3.54 Å
O ×2 at 0.9969 0.8907 0.0093; neighbours 3 W at 1.97–2.21 Å
O ×2 at 0.0008 0.9132 0.2283; neighbours 2 W at 1.87–1.94 Å, 2 K at 3.04–3.11 Å
O ×2 at 0.4806 0.9362 0.3493; neighbours 2 W at 1.78–2.12 Å, 2 K at 3.18–3.25 Å
O ×2 at 0.0334 0.8935 0.8231; neighbours 1 W at 1.75 Å, 4 K at 2.68–3.54 Å
O ×2 at 0.5232 0.9171 0.7605; neighbours 2 W at 1.78–2.13 Å, 1 K at 3.33 Å
O ×2 at 0.0001 0.9293 0.0908; neighbours 2 W at 1.85–2.16 Å, 2 K at 2.77–2.84 Å
O ×2 at 0.5165 0.9493 0.9523; neighbours 2 W at 1.77–2.13 Å
O ×2 at 0.0170 0.9455 0.6970; neighbours 2 W at 1.83–2.13 Å, 2 K at 2.93–3.11 Å
O ×2 at 0.0092 0.9407 0.6070; neighbours 1 W at 1.76 Å, 4 K at 2.72–3.20 Å
Volume 215.2 Å³ per formula unit, formation energy -2.306 eV/atom

K2W2O5
Space group P1 (No. 1), 18 atoms in the conventional cell
Cell: a = 5.483 Å, b = 5.662 Å, c = 9.863 Å, α = 85.31 °, β = 75.11 °, γ = 89.82 °
K ×1 at 0.5772 0.0527 0.3017; neighbours 8 O at 2.45–3.29 Å
K ×1 at 0.4142 0.9913 0.7007; neighbours 8 O at 2.59–2.97 Å
K ×1 at 0.0773 0.5433 0.2896; neighbours 8 O at 2.54–2.94 Å
K ×1 at 0.8802 0.4635 0.7068; neighbours 7 O at 2.52–3.02 Å
W ×1 at 0.4881 0.5141 0.4983; neighbours 4 O at 1.92–1.95 Å
W ×1 at 0.9888 0.0110 0.5028; neighbours 6 O at 1.98–2.15 Å
W ×1 at 0.1686 0.0622 0.0782; neighbours 4 O at 1.72–1.93 Å, 1 W at 2.78 Å
W ×1 at 0.8761 0.8991 0.9116; neighbours 4 O at 1.72–2.09 Å, 1 W at 2.78 Å
O ×1 at 0.2386 0.7579 0.5054; neighbours 2 W at 1.93–1.98 Å, 4 K at 2.79–2.86 Å
O ×1 at 0.2438 0.2709 0.5004; neighbours 2 W at 1.92–2.03 Å, 4 K at 2.69–2.82 Å
O ×1 at 0.7335 0.7544 0.4983; neighbours 2 W at 1.92–2.03 Å, 4 K at 2.73–2.81 Å
O ×1 at 0.7393 0.2673 0.4945; neighbours 2 W at 1.95–2.00 Å, 4 K at 2.67–2.75 Å
O ×1 at 0.1184 0.0267 0.2774; neighbours 2 W at 1.91–2.15 Å, 4 K at 2.59–2.94 Å
O ×1 at 0.8797 0.9950 0.7146; neighbours 2 W at 1.97–2.01 Å, 4 K at 2.59–3.02 Å
O ×1 at 0.1166 0.3607 0.0578; neighbours 1 W at 1.72 Å, 1 K at 2.54 Å
O ×1 at 0.0895 0.6790 0.8617; neighbours 1 W at 1.72 Å, 2 K at 2.52–2.63 Å
O ×1 at 0.4977 0.9902 0.9866; neighbours 2 W at 1.86–2.09 Å, 2 K at 2.97–3.29 Å
O ×1 at 0.8725 0.8606 0.1136; neighbours 2 W at 1.93–1.98 Å, 2 K at 2.45–2.82 Å
Volume 147.4 Å³ per formula unit, formation energy -1.782 eV/atom

K4WO5
Space group P-1 (No. 2), 60 atoms in the conventional cell
Cell: a = 6.219 Å, b = 10.125 Å, c = 16.813 Å, α = 94.43 °, β = 92.44 °, γ = 95.90 °
K ×2 at 0.4410 0.4209 0.0835; neighbours 6 O at 2.55–2.92 Å
K ×2 at 0.7297 0.5375 0.5571; neighbours 6 O at 2.56–2.83 Å
K ×2 at 0.9566 0.2990 0.9967; neighbours 5 O at 2.55–2.79 Å
K ×2 at 0.5081 0.0097 0.6790; neighbours 5 O at 2.52–2.79 Å
K ×2 at 0.4205 0.8107 0.4965; neighbours 6 O at 2.58–3.46 Å
K ×2 at 0.9436 0.5007 0.1793; neighbours 6 O at 2.58–3.05 Å
K ×2 at 0.0696 0.0907 0.4059; neighbours 6 O at 2.60–2.97 Å
K ×2 at 0.2320 0.5930 0.6476; neighbours 6 O at 2.63–3.12 Å
K ×2 at 0.9429 0.1611 0.7901; neighbours 8 O at 2.64–3.45 Å
K ×2 at 0.7472 0.9546 0.9281; neighbours 7 O at 2.64–3.17 Å
K ×2 at 0.7793 0.1151 0.1541; neighbours 6 O at 2.68–3.00 Å
K ×2 at 0.4201 0.6505 0.2816; neighbours 7 O at 2.72–3.48 Å
W ×2 at 0.7174 0.7310 0.7487; neighbours 5 O at 1.82–1.93 Å
W ×2 at 0.1029 0.2549 0.5973; neighbours 5 O at 1.84–1.92 Å
W ×2 at 0.5637 0.7754 0.0917; neighbours 5 O at 1.83–1.92 Å
O ×2 at 0.1578 0.8419 0.3750; neighbours 1 W at 1.90 Å, 5 K at 2.62–3.05 Å
O ×2 at 0.3164 0.6633 0.1197; neighbours 1 W at 1.91 Å, 5 K at 2.61–2.96 Å
O ×2 at 0.6377 0.6369 0.4242; neighbours 1 W at 1.92 Å, 5 K at 2.59–2.79 Å
O ×2 at 0.4286 0.8187 0.0002; neighbours 1 W at 1.83 Å, 5 K at 2.57–3.00 Å
O ×2 at 0.7136 0.6267 0.0798; neighbours 1 W at 1.85 Å, 5 K at 2.55–3.45 Å
O ×2 at 0.5872 0.7581 0.6459; neighbours 1 W at 1.93 Å, 5 K at 2.63–2.83 Å
O ×2 at 0.8589 0.7163 0.8505; neighbours 1 W at 1.91 Å, 5 K at 2.55–2.82 Å
O ×2 at 0.8262 0.8827 0.0729; neighbours 1 W at 1.92 Å, 5 K at 2.63–2.98 Å
O ×2 at 0.1323 0.3371 0.6992; neighbours 1 W at 1.84 Å, 5 K at 2.61–3.48 Å
O ×2 at 0.8421 0.5890 0.7053; neighbours 1 W at 1.82 Å, 4 K at 2.56–2.81 Å
O ×2 at 0.0401 0.6804 0.4878; neighbours 1 W at 1.85 Å, 5 K at 2.58–3.12 Å
O ×2 at 0.7702 0.8991 0.4274; neighbours 1 W at 1.85 Å, 5 K at 2.60–3.46 Å
O ×2 at 0.8539 0.9027 0.7519; neighbours 1 W at 1.85 Å, 5 K at 2.64–3.08 Å
O ×2 at 0.4640 0.1155 0.8171; neighbours 1 W at 1.84 Å, 6 K at 2.52–3.34 Å
O ×2 at 0.4486 0.6899 0.7873; neighbours 1 W at 1.84 Å, 4 K at 2.62–3.05 Å
Volume 174.8 Å³ per formula unit, formation energy -2.112 eV/atom


Crystal structures (±3 kJ/mol per atom)

K2WO4
Space group C2/m (No. 12), 28 atoms in the conventional cell
Cell: a = 12.291 Å, b = 6.047 Å, c = 7.494 Å, β = 115.67 °
K ×4 at 0.4919 0.0000 0.2657
K ×4 at 0.3449 0.5000 0.7529
W ×4 at 0.3243 0.5000 0.2739
O ×8 at 0.3576 0.2603 0.4258
O ×4 at 0.0866 0.0000 0.8609
O ×4 at 0.1664 0.5000 0.1152
Volume 125.5 Å³ per formula unit, formation energy -1574 kJ/mol

KW3O9
Space group P1 (No. 1), 65 atoms in the conventional cell
Cell: a = 3.800 Å, b = 7.368 Å, c = 32.114 Å, α = 96.52 °, β = 90.00 °, γ = 90.01 °
K: neighbours 8 to 11 O at 2.83–3.52 Å
W: neighbours 6 O at 1.83–2.00 Å
O: neighbours 2 W at 1.83–2.00 Å, 0 to 2 K at 2.83–3.52 Å
Volume 178.7 Å³ per formula unit, formation energy -2823 kJ/mol